## Lowest-energy products of mixtures of solids, 0 K (calculated)

CaI2 + Be: no products of lower energy found
SrCl2 + CoCl2: no products of lower energy found
ReCl4 + 2 VCl5 → ReCl6 + 2 VCl4   -9 ± 3 kcal/mol
NaCl + OsCl4: no products of lower energy found
TiBr4 + LiBr: no products of lower energy found
SiCl4 + WCl4: no products of lower energy found